## Relaxed crystal structures (computed, ±0.03 eV/atom)

### Li7VO5F
Space group P1 (No. 1), 14 atoms in the conventional cell
Cell: a = 5.266 Å, b = 5.297 Å, c = 5.788 Å, α = 62.89 °, β = 63.04 °, γ = 60.22 °
Li ×1 at 0.1402 0.4645 0.6286; neighbours 4 O at 1.87–1.97 Å
Li ×1 at 0.2441 0.9013 0.3290; neighbours 1 F at 1.86 Å, 3 O at 1.90–2.03 Å
Li ×1 at 0.6393 0.6127 0.0315; neighbours 4 O at 1.94–2.31 Å, 1 F at 2.02 Å
Li ×1 at 0.3808 0.3495 0.0053; neighbours 5 O at 1.92–2.31 Å
Li ×1 at 0.7306 0.1115 0.6435; neighbours 3 O at 1.88–1.98 Å, 1 F at 1.90 Å
Li ×1 at 0.4930 0.8089 0.6151; neighbours 4 O at 1.90–1.99 Å
Li ×1 at 0.8964 0.5110 0.3742; neighbours 3 O at 1.80–1.91 Å, 1 F at 1.80 Å
V ×1 at 0.9977 0.9774 0.9845; neighbours 5 O at 1.84–2.03 Å, 1 F at 2.32 Å
O ×1 at 0.2264 0.6149 0.2316; neighbours 5 Li at 1.80–1.98 Å, 1 V at 1.99 Å
O ×1 at 0.3470 0.0727 0.8230; neighbours 1 V at 1.86 Å, 5 Li at 1.87–2.27 Å
O ×1 at 0.0949 0.7814 0.7399; neighbours 1 V at 1.87 Å, 5 Li at 1.93–2.31 Å
O ×1 at 0.6423 0.9124 0.2205; neighbours 1 V at 1.84 Å, 5 Li at 1.91–2.31 Å
O ×1 at 0.7662 0.3875 0.7606; neighbours 6 Li at 1.90–2.07 Å, 1 V at 2.03 Å
F ×1 at 0.8997 0.2438 0.2602; neighbours 4 Li at 1.80–2.02 Å, 1 V at 2.32 Å
Volume 119.2 Å³ per formula unit, formation energy -2.346 eV/atom

### LiV2OF5
Space group P1 (No. 1), 36 atoms in the conventional cell
Cell: a = 4.530 Å, b = 5.066 Å, c = 16.633 Å, α = 89.75 °, β = 89.87 °, γ = 89.99 °
Li ×1 at 0.9830 0.2463 0.6186; neighbours 5 F at 1.99–2.06 Å, 1 O at 2.11 Å
Li ×1 at 0.0061 0.7529 0.3824; neighbours 5 F at 1.97–2.08 Å, 1 O at 2.00 Å
Li ×1 at 0.5032 0.2532 0.1193; neighbours 5 F at 2.01–2.09 Å, 1 O at 2.06 Å
Li ×1 at 0.4931 0.7675 0.8824; neighbours 5 F at 1.97–2.09 Å, 1 O at 2.05 Å
V ×1 at 0.9787 0.7232 0.7157; neighbours 1 O at 1.79 Å, 5 F at 1.94–2.08 Å
V ×1 at 0.0250 0.2486 0.9438; neighbours 1 O at 1.77 Å, 5 F at 1.94–2.11 Å
V ×1 at 0.0065 0.7523 0.0484; neighbours 6 F at 1.92–1.98 Å
V ×1 at 0.0284 0.2345 0.2844; neighbours 2 O at 1.86–1.88 Å, 4 F at 2.01–2.10 Å
V ×1 at 0.4980 0.2487 0.7840; neighbours 2 O at 1.89 Å, 4 F at 1.98–2.05 Å
V ×1 at 0.4787 0.2386 0.4435; neighbours 1 O at 1.78 Å, 5 F at 1.94–2.10 Å
V ×1 at 0.4898 0.7717 0.2161; neighbours 1 O at 1.81 Å, 5 F at 1.94–2.06 Å
V ×1 at 0.4952 0.7417 0.5482; neighbours 6 F at 1.92–1.98 Å
O ×1 at 0.2680 0.0686 0.2094; neighbours 2 V at 1.81–1.86 Å, 1 Li at 2.06 Å
O ×1 at 0.2256 0.0953 0.3744; neighbours 2 V at 1.78–1.88 Å, 1 Li at 2.00 Å
O ×1 at 0.2703 0.1186 0.8709; neighbours 2 V at 1.77–1.89 Å, 1 Li at 2.05 Å
O ×1 at 0.7554 0.4319 0.7140; neighbours 2 V at 1.79–1.89 Å, 1 Li at 2.11 Å
F ×1 at 0.2318 0.0857 0.0384; neighbours 2 V at 1.98–2.01 Å, 1 Li at 2.01 Å
F ×1 at 0.2390 0.5949 0.9629; neighbours 2 V at 1.94–2.03 Å, 1 Li at 1.97 Å
F ×1 at 0.2636 0.5893 0.7927; neighbours 2 V at 1.94–2.03 Å, 1 Li at 2.03 Å
F ×1 at 0.2303 0.5808 0.6247; neighbours 2 V at 1.92–2.03 Å, 1 Li at 2.03 Å
F ×1 at 0.2704 0.5924 0.1259; neighbours 2 V at 1.94–2.02 Å, 1 Li at 2.02 Å
F ×1 at 0.2318 0.0642 0.7064; neighbours 2 V at 2.00–2.08 Å, 1 Li at 2.06 Å
F ×1 at 0.2411 0.5802 0.2939; neighbours 2 V at 1.97–2.01 Å, 1 Li at 2.02 Å
F ×1 at 0.2737 0.0768 0.5400; neighbours 2 V at 1.98–2.02 Å, 1 Li at 2.04 Å
F ×1 at 0.2634 0.5827 0.4630; neighbours 2 V at 1.94–2.02 Å, 1 Li at 1.97 Å
F ×1 at 0.7170 0.4116 0.5376; neighbours 2 V at 1.96–2.10 Å, 1 Li at 1.99 Å
F ×1 at 0.7189 0.9047 0.4621; neighbours 2 V at 1.93–2.03 Å, 1 Li at 2.01 Å
F ×1 at 0.7679 0.9128 0.2936; neighbours 2 V at 1.94–2.02 Å, 1 Li at 2.00 Å
F ×1 at 0.7432 0.9105 0.1249; neighbours 2 V at 1.92–2.02 Å, 1 Li at 2.05 Å
F ×1 at 0.7394 0.4195 0.8742; neighbours 2 V at 1.94–2.05 Å, 1 Li at 2.09 Å
F ×1 at 0.7591 0.9032 0.6260; neighbours 2 V at 1.95–2.01 Å, 1 Li at 2.02 Å
F ×1 at 0.7591 0.4085 0.3720; neighbours 2 V at 1.94–2.10 Å, 1 Li at 2.08 Å
F ×1 at 0.7413 0.4337 0.2114; neighbours 2 V at 2.04 Å, 1 Li at 2.09 Å
F ×1 at 0.7332 0.9202 0.7938; neighbours 2 V at 1.98 Å, 1 Li at 1.98 Å
F ×1 at 0.7838 0.9144 0.9616; neighbours 2 V at 1.94–2.04 Å, 1 Li at 2.01 Å
F ×1 at 0.7869 0.4203 0.0391; neighbours 2 V at 1.96–2.11 Å, 1 Li at 2.03 Å
Volume 95.4 Å³ per formula unit, formation energy -3.018 eV/atom

### LiVO2F2
Space group P2_1 (No. 4), 12 atoms in the conventional cell
Cell: a = 6.202 Å, b = 3.825 Å, c = 6.249 Å, β = 100.64 °
Li ×2 at 0.6726 0.5279 0.6627; neighbours 1 F at 1.81 Å, 3 O at 1.96–2.02 Å
V ×2 at 0.7866 0.8066 0.2021; neighbours 2 O at 1.61–1.65 Å, 3 F at 1.86–1.94 Å
O ×2 at 0.9611 0.3077 0.6770; neighbours 1 V at 1.61 Å, 1 Li at 1.96 Å
O ×2 at 0.3735 0.3038 0.6153; neighbours 1 V at 1.65 Å, 2 Li at 2.01 Å
F ×2 at 0.7719 0.3058 0.1530; neighbours 2 V at 1.93 Å
F ×2 at 0.6996 0.8071 0.9010; neighbours 1 Li at 1.81 Å, 1 V at 1.86 Å
Volume 72.9 Å³ per formula unit, formation energy -2.666 eV/atom

### Li5V2OF11
Space group P1 (No. 1), 38 atoms in the conventional cell
Cell: a = 5.436 Å, b = 8.625 Å, c = 8.908 Å, α = 80.08 °, β = 84.30 °, γ = 74.38 °
Li ×1 at 0.1917 0.2205 0.7918; neighbours 4 F at 1.74–2.20 Å
Li ×1 at 0.6723 0.0698 0.9117; neighbours 5 F at 1.81–2.30 Å
Li ×1 at 0.9735 0.6412 0.9852; neighbours 5 F at 1.81–2.27 Å, 1 O at 2.28 Å
Li ×1 at 0.1224 0.0327 0.4022; neighbours 5 F at 1.77–2.34 Å
Li ×1 at 0.6114 0.2753 0.5403; neighbours 4 F at 1.72–2.23 Å
Li ×1 at 0.4650 0.6578 0.4774; neighbours 5 F at 1.90–2.10 Å, 1 O at 2.36 Å
Li ×1 at 0.9164 0.6149 0.6324; neighbours 4 F at 1.88–1.96 Å, 1 O at 2.36 Å
Li ×1 at 0.6742 0.1840 0.2335; neighbours 5 F at 1.86–2.33 Å
Li ×1 at 0.2967 0.9491 0.1017; neighbours 5 F at 1.73–2.31 Å
Li ×1 at 0.4214 0.5881 0.1300; neighbours 5 F at 1.83–2.09 Å, 1 O at 2.36 Å
V ×1 at 0.6009 0.4419 0.8637; neighbours 1 O at 1.69 Å, 5 F at 1.89–1.94 Å
V ×1 at 0.2604 0.8363 0.7573; neighbours 5 F at 1.72–1.88 Å, 1 O at 1.99 Å
V ×1 at 0.1060 0.4159 0.3701; neighbours 5 F at 1.71–1.89 Å, 1 O at 1.98 Å
V ×1 at 0.7810 0.8091 0.2534; neighbours 1 O at 1.69 Å, 5 F at 1.89–1.96 Å
O ×1 at 0.5022 0.6192 0.7440; neighbours 2 V at 1.69–1.99 Å, 2 Li at 2.36 Å
O ×1 at 0.0000 0.6306 0.2410; neighbours 2 V at 1.69–1.98 Å, 2 Li at 2.28–2.36 Å
F ×1 at 0.2899 0.4774 0.9840; neighbours 1 V at 1.89 Å, 2 Li at 1.91–2.02 Å
F ×1 at 0.2628 0.7902 0.9711; neighbours 1 V at 1.88 Å, 3 Li at 2.00–2.27 Å
F ×1 at 0.3306 0.1033 0.9555; neighbours 3 Li at 1.73–1.81 Å
F ×1 at 0.0107 0.0270 0.7699; neighbours 1 V at 1.84 Å, 2 Li at 2.11–2.20 Å
F ×1 at 0.5151 0.3010 0.7424; neighbours 3 Li at 1.86–2.30 Å, 1 V at 1.93 Å
F ×1 at 0.5127 0.9247 0.7316; neighbours 1 V at 1.72 Å
F ×1 at 0.9346 0.4055 0.7646; neighbours 2 Li at 1.81–1.96 Å, 1 V at 1.91 Å
F ×1 at 0.2355 0.8520 0.5470; neighbours 2 Li at 1.85–1.96 Å, 1 V at 1.87 Å
F ×1 at 0.2103 0.5331 0.5014; neighbours 1 V at 1.89 Å, 2 Li at 1.93–1.95 Å
F ×1 at 0.0102 0.7229 0.7754; neighbours 1 V at 1.86 Å, 2 Li at 1.88 Å
F ×1 at 0.2343 0.2335 0.5070; neighbours 1 V at 1.84 Å, 2 Li at 2.23–2.34 Å
F ×1 at 0.0262 0.3230 0.2339; neighbours 1 V at 1.71 Å
F ×1 at 0.0055 0.9464 0.2354; neighbours 3 Li at 1.89–2.33 Å, 1 V at 1.89 Å
F ×1 at 0.7843 0.4559 0.4752; neighbours 1 V at 1.88 Å, 2 Li at 2.00–2.10 Å
F ×1 at 0.7504 0.7694 0.4687; neighbours 1 V at 1.89 Å, 2 Li at 1.91–2.02 Å
F ×1 at 0.7975 0.1402 0.4274; neighbours 3 Li at 1.72–1.86 Å
F ×1 at 0.4362 0.3938 0.2792; neighbours 1 V at 1.87 Å, 2 Li at 1.94–2.00 Å
F ×1 at 0.4915 0.7167 0.2616; neighbours 3 Li at 1.87–2.31 Å, 1 V at 1.94 Å
F ×1 at 0.4989 0.0055 0.2597; neighbours 1 V at 1.96 Å, 3 Li at 1.99–2.28 Å
F ×1 at 0.7528 0.8590 0.0391; neighbours 1 V at 1.90 Å, 2 Li at 1.93–2.04 Å
F ×1 at 0.7168 0.5404 0.0087; neighbours 2 Li at 1.81–1.83 Å, 1 V at 1.90 Å
F ×1 at 0.7196 0.2427 0.0039; neighbours 2 Li at 1.91–2.03 Å, 1 V at 1.94 Å
Volume 197.8 Å³ per formula unit, formation energy -3.027 eV/atom

### Li5V6O5F19
Space group P1 (No. 1), 35 atoms in the conventional cell
Cell: a = 4.641 Å, b = 5.448 Å, c = 15.758 Å, α = 80.40 °, β = 87.82 °, γ = 89.84 °
Li ×1 at 0.9637 0.9910 0.8092; neighbours 4 F at 1.82–1.97 Å
Li ×1 at 0.9975 0.0652 0.1823; neighbours 5 F at 1.90–2.29 Å, 1 O at 2.20 Å
Li ×1 at 0.5087 0.0136 0.5064; neighbours 5 F at 1.92–2.19 Å, 1 O at 2.21 Å
Li ×1 at 0.5497 0.5858 0.1824; neighbours 5 F at 1.91–2.10 Å, 1 O at 2.19 Å
Li ×1 at 0.9532 0.5110 0.5061; neighbours 5 F at 1.92–2.21 Å, 1 O at 2.22 Å
V ×1 at 0.4771 0.8325 0.3386; neighbours 2 O at 1.65–2.01 Å, 4 F at 1.85–2.10 Å
V ×1 at 0.9893 0.7702 0.6612; neighbours 2 O at 1.65–1.99 Å, 4 F at 1.84–2.06 Å
V ×1 at 0.5604 0.3595 0.0172; neighbours 5 F at 1.69–1.96 Å, 1 O at 1.94 Å
V ×1 at 0.0326 0.3325 0.3377; neighbours 2 O at 1.65–2.00 Å, 4 F at 1.86–2.10 Å
V ×1 at 0.4382 0.2746 0.6622; neighbours 2 O at 1.64–2.02 Å, 4 F at 1.85–2.09 Å
V ×1 at 0.0823 0.8375 0.0153; neighbours 1 O at 1.64 Å, 5 F at 1.83–2.14 Å
O ×1 at 0.2323 0.9865 0.6246; neighbours 2 V at 1.65–2.02 Å, 1 Li at 2.21 Å
O ×1 at 0.2910 0.6270 0.9820; neighbours 2 V at 1.64–1.94 Å
O ×1 at 0.2766 0.5462 0.3005; neighbours 2 V at 1.65–2.01 Å, 1 Li at 2.19 Å
O ×1 at 0.2066 0.4893 0.6236; neighbours 2 V at 1.64–1.99 Å, 1 Li at 2.22 Å
O ×1 at 0.2438 0.0464 0.2997; neighbours 2 V at 1.65–2.00 Å, 1 Li at 2.20 Å
F ×1 at 0.7260 0.9934 0.7082; neighbours 2 V at 1.93–2.09 Å, 1 Li at 1.97 Å
F ×1 at 0.2259 0.8222 0.1269; neighbours 1 V at 1.89 Å, 2 Li at 1.99–2.10 Å
F ×1 at 0.3170 0.7534 0.4492; neighbours 1 V at 1.85 Å, 2 Li at 2.03–2.21 Å
F ×1 at 0.1007 0.6989 0.7731; neighbours 1 V at 1.84 Å, 1 Li at 1.88 Å
F ×1 at 0.7156 0.8353 0.2374; neighbours 2 Li at 1.90 Å, 1 V at 1.90 Å
F ×1 at 0.7847 0.7772 0.5578; neighbours 1 V at 1.91 Å, 2 Li at 1.92 Å
F ×1 at 0.7657 0.4306 0.9252; neighbours 1 V at 1.69 Å
F ×1 at 0.3216 0.1307 0.9781; neighbours 2 V at 1.87–1.94 Å
F ×1 at 0.7782 0.6041 0.0675; neighbours 2 V at 1.96 Å, 1 Li at 2.05 Å
F ×1 at 0.7703 0.5535 0.3852; neighbours 2 V at 1.93–2.10 Å, 1 Li at 2.09 Å
F ×1 at 0.7008 0.4866 0.7041; neighbours 2 V at 1.89–2.06 Å
F ×1 at 0.3692 0.3198 0.1217; neighbours 1 V at 1.82 Å, 2 Li at 2.06–2.29 Å
F ×1 at 0.1637 0.2525 0.4488; neighbours 1 V at 1.86 Å, 2 Li at 2.02–2.19 Å
F ×1 at 0.2781 0.1844 0.7723; neighbours 1 Li at 1.82 Å, 1 V at 1.85 Å
F ×1 at 0.8247 0.3367 0.2356; neighbours 1 V at 1.90 Å, 2 Li at 1.97 Å
F ×1 at 0.6693 0.2743 0.5595; neighbours 1 V at 1.91 Å, 2 Li at 1.92 Å
F ×1 at 0.8558 0.9365 0.9235; neighbours 1 Li at 1.83 Å, 1 V at 1.83 Å
F ×1 at 0.8206 0.1065 0.0668; neighbours 2 V at 1.92–2.14 Å, 1 Li at 2.00 Å
F ×1 at 0.7265 0.0548 0.3848; neighbours 2 V at 1.92–2.10 Å, 1 Li at 2.11 Å
Volume 392.5 Å³ per formula unit, formation energy -2.943 eV/atom

### Li2VO2F
Space group P1 (No. 1), 12 atoms in the conventional cell
Cell: a = 2.933 Å, b = 5.875 Å, c = 6.317 Å, α = 102.99 °, β = 103.37 °, γ = 90.17 °
Li ×1 at 0.9849 0.4809 0.9847; neighbours 2 F at 1.96–2.12 Å, 4 O at 2.06–2.25 Å
Li ×1 at 0.6727 0.3237 0.3314; neighbours 3 F at 1.95–2.20 Å, 3 O at 1.99–2.08 Å
Li ×1 at 0.3430 0.6596 0.6834; neighbours 3 O at 1.99–2.11 Å, 3 F at 2.01–2.07 Å
Li ×1 at 0.3330 0.1807 0.6703; neighbours 4 O at 1.97–2.16 Å, 2 F at 2.04 Å
V ×1 at 0.0054 0.0038 0.9839; neighbours 6 O at 1.93–2.10 Å
V ×1 at 0.6580 0.8529 0.3451; neighbours 4 O at 1.90–2.02 Å, 2 F at 2.11 Å
O ×1 at 0.5326 0.7644 0.0157; neighbours 3 V at 1.97–2.10 Å, 3 Li at 1.99–2.25 Å
O ×1 at 0.4885 0.2379 0.9992; neighbours 2 V at 1.94–2.05 Å, 4 Li at 1.97–2.07 Å
O ×1 at 0.1711 0.0735 0.3294; neighbours 3 V at 1.93–2.07 Å, 3 Li at 2.04–2.08 Å
O ×1 at 0.8306 0.9095 0.6620; neighbours 2 V at 1.90–1.93 Å, 4 Li at 2.09–2.16 Å
F ×1 at 0.1526 0.5936 0.3376; neighbours 4 Li at 2.07–2.20 Å, 2 V at 2.11 Å
F ×1 at 0.8277 0.4196 0.6573; neighbours 6 Li at 1.95–2.04 Å
Volume 51.5 Å³ per formula unit, formation energy -2.670 eV/atom

### Li3VOF5
Space group Pc (No. 7), 20 atoms in the conventional cell
Cell: a = 4.935 Å, b = 5.207 Å, c = 8.921 Å, β = 123.46 °
Li ×2 at 0.5176 0.7527 0.5058; neighbours 5 F at 1.89–2.21 Å, 1 O at 2.16 Å
Li ×2 at 0.7955 0.1990 0.7944; neighbours 5 F at 1.89–2.15 Å, 1 O at 2.27 Å
Li ×2 at 0.2816 0.7190 0.7685; neighbours 5 F at 1.90–2.27 Å, 1 O at 2.43 Å
V ×2 at 0.0282 0.7503 0.0038; neighbours 1 O at 1.62 Å, 5 F at 1.92–2.04 Å
O ×2 at 0.3585 0.3929 0.5537; neighbours 1 V at 1.62 Å, 3 Li at 2.16–2.43 Å
F ×2 at 0.0841 0.6859 0.2323; neighbours 3 Li at 1.89–2.27 Å, 1 V at 1.93 Å
F ×2 at 0.7220 0.4723 0.9120; neighbours 3 Li at 1.92–2.22 Å, 1 V at 1.92 Å
F ×2 at 0.6160 0.9581 0.9165; neighbours 3 Li at 1.89–2.15 Å, 1 V at 2.04 Å
F ×2 at 0.2033 0.9019 0.5569; neighbours 1 V at 1.95 Å, 3 Li at 1.95–2.15 Å
F ×2 at 0.8931 0.1728 0.2561; neighbours 3 Li at 1.94–2.07 Å, 1 V at 1.97 Å
Volume 95.6 Å³ per formula unit, formation energy -3.056 eV/atom

### LiV2OF5
Space group P3_2 (No. 145), 27 atoms in the conventional cell
Cell: a = 5.066 Å, c = 13.626 Å
Li ×3 at 0.3464 0.3417 0.8718; neighbours 5 F at 1.92–2.21 Å, 1 O at 1.96 Å
V ×3 at 0.3096 0.3317 0.1751; neighbours 1 O at 1.81 Å, 5 F at 1.95–2.04 Å
V ×3 at 0.9754 0.6647 0.9967; neighbours 1 O at 1.81 Å, 5 F at 1.96–2.03 Å
O ×3 at 0.0002 0.2902 0.2528; neighbours 2 V at 1.81 Å, 1 Li at 1.96 Å
F ×3 at 0.2570 0.6228 0.0919; neighbours 2 V at 1.98–2.02 Å, 1 Li at 2.09 Å
F ×3 at 0.0217 0.3580 0.5842; neighbours 1 Li at 1.92 Å, 2 V at 1.97–2.03 Å
F ×3 at 0.6628 0.6465 0.5887; neighbours 1 Li at 1.95 Å, 2 V at 1.96–2.04 Å
F ×3 at 0.6623 0.3906 0.0932; neighbours 2 V at 1.99 Å, 1 Li at 2.17 Å
F ×3 at 0.0126 0.0619 0.7576; neighbours 2 V at 1.95 Å, 1 Li at 2.21 Å
Volume 101.0 Å³ per formula unit, formation energy -3.022 eV/atom